# Crystal structures (computed, ±0.05 eV per atom)

### Au4Hg
Space group R-3m (No. 166), 15 atoms in the conventional cell
Cell: a = 2.923 Å, c = 35.284 Å
Hg ×3 at 0.6667 0.3333 0.3333; neighbours 6 Hg at 2.92 Å, 6 Au at 2.96 Å
Au ×6 at 0.3333 0.6667 0.2645; neighbours 9 Au at 2.86–2.92 Å, 3 Hg at 2.96 Å
Au ×6 at 0.0000 0.0000 0.1992; neighbours 12 Au at 2.85–2.92 Å
Volume 87.0 Å³ per formula unit, formation energy 0.12 eV per formula unit
Same arrangement of atoms: WPd4, CoAu4, RuCo4, OsPt4

### Au3Hg
Space group P6_3/mmc (No. 194), 8 atoms in the conventional cell
Cell: a = 5.798 Å, c = 4.795 Å
Hg ×2 at 0.6667 0.3333 0.2500; neighbours 12 Au at 2.90–2.93 Å
Au ×6 at 0.3308 0.1654 0.7500; neighbours 8 Au at 2.88–2.92 Å, 4 Hg at 2.90–2.93 Å
Volume 69.8 Å³ per formula unit, formation energy -0.04 eV per formula unit
Same arrangement of atoms: YbPm3, Re3Ru, PrSm3, MnOs3

### AuHg3
Space group Pm-3m (No. 221), 4 atoms in the conventional cell
Cell: a = 4.302 Å
Hg ×3 at 0.5000 0.0000 0.0000; neighbours 4 Au at 3.04 Å, 8 Hg at 3.04 Å
Au ×1 at 0.5000 0.5000 0.5000; neighbours 12 Hg at 3.04 Å
Volume 79.6 Å³ per formula unit, formation energy 0.30 eV per formula unit
Same arrangement of atoms: Cu3Cd, ZnGa3, Ba3Ca, VTl3

### AuHg3
Space group P6_3/mmc (No. 194), 8 atoms in the conventional cell
Cell: a = 5.770 Å, c = 5.657 Å
Hg ×6 at 0.3352 0.1676 0.7500; neighbours 8 Hg at 2.87–3.29 Å, 4 Au at 2.89–3.28 Å
Au ×2 at 0.6667 0.3333 0.2500; neighbours 12 Hg at 2.89–3.28 Å
Volume 81.6 Å³ per formula unit, formation energy 0.14 eV per formula unit

### Au3Hg
Space group P-6m2 (No. 187), 4 atoms in the conventional cell
Cell: a = 2.927 Å, c = 9.469 Å
Hg ×1 at 0.6667 0.3333 0.5000; neighbours 6 Hg at 2.93 Å, 6 Au at 2.95 Å
Au ×1 at 0.6667 0.3333 0.0000; neighbours 12 Au at 2.86–2.93 Å
Au ×2 at 0.3333 0.6667 0.7558; neighbours 9 Au at 2.86–2.93 Å, 3 Hg at 2.95 Å
Volume 70.3 Å³ per formula unit, formation energy 0.12 eV per formula unit
Same arrangement of atoms: LiCd3, Re3Pt, Mg3Ce

### K2AuHg
Space group Fm-3m (No. 225), 16 atoms in the conventional cell
Cell: a = 7.975 Å
K ×8 at 0.2500 0.7500 0.2500; neighbours 4 Au at 3.45 Å, 4 Hg at 3.45 Å, 6 K at 3.99 Å
Hg ×4 at 0.0000 0.5000 0.0000; neighbours 8 K at 3.45 Å
Au ×4 at 0.0000 0.0000 0.0000; neighbours 8 K at 3.45 Å
Volume 126.8 Å³ per formula unit, formation energy -0.46 eV per formula unit
Same arrangement of atoms: Sr2ZnPb, Ac2InGa, Pm2RhZn, Lu2ZnHg